Crystal structures (computed, ±5 kJ/mol per atom)

### LaGdTl2
Space group Fm-3m (No. 225), 16 atoms in the conventional cell
Cell: a = 7.708 Å
La ×4 at 0.0000 0.5000 0.0000; neighbours 8 Tl at 3.34 Å, 6 Gd at 3.85 Å
Gd ×4 at 0.0000 0.0000 0.0000; neighbours 8 Tl at 3.34 Å, 6 La at 3.85 Å
Tl ×8 at 0.7500 0.2500 0.2500; neighbours 4 Gd at 3.34 Å, 4 La at 3.34 Å
Volume 114.5 Å³ per formula unit, formation energy -208 kJ/mol
Same arrangement of atoms: Be2CrPt, DyHoTl2, Li2AgSn, CeNdHg2

### Li3Gd
Space group P2_1/m (No. 11), 8 atoms in the conventional cell
Cell: a = 6.150 Å, b = 3.397 Å, c = 9.019 Å, β = 99.28 °
Li ×2 at 0.1215 0.7500 0.8957; neighbours 7 Li at 2.80–3.09 Å, 2 Gd at 3.57 Å
Li ×2 at 0.1876 0.7500 0.2756; neighbours 4 Li at 2.79–2.82 Å, 4 Gd at 3.20–3.37 Å
Li ×2 at 0.5734 0.7500 0.8836; neighbours 7 Li at 2.79–3.03 Å, 2 Gd at 3.49 Å
Gd ×2 at 0.2725 0.2500 0.5798; neighbours 8 Li at 3.20–3.57 Å, 6 Gd at 3.40–3.83 Å
Volume 93.0 Å³ per formula unit, formation energy 41 kJ/mol

### Li3GdN6O18
Space group P2_1/c (No. 14), 112 atoms in the conventional cell
Cell: a = 7.693 Å, b = 7.488 Å, c = 24.528 Å, β = 105.51 °
Li ×4 at 0.0124 0.8477 0.8665; neighbours 5 O at 1.96–2.26 Å
Li ×4 at 0.2582 0.5699 0.7638; neighbours 4 O at 1.91–2.01 Å
Li ×4 at 0.2196 0.2925 0.9741; neighbours 5 O at 1.99–2.40 Å
Gd ×4 at 0.6423 0.3067 0.8890; neighbours 10 O at 2.44–2.55 Å
N ×4 at 0.9882 0.8104 0.7640; neighbours 3 O at 1.22–1.27 Å
N ×4 at 0.5333 0.3068 0.7665; neighbours 3 O at 1.20–1.28 Å
N ×4 at 0.1905 0.4854 0.5537; neighbours 3 O at 1.23–1.27 Å
N ×4 at 0.4616 0.1328 0.5646; neighbours 3 O at 1.21–1.30 Å
N ×4 at 0.3189 0.1144 0.8924; neighbours 3 O at 1.22–1.28 Å
N ×4 at 0.0325 0.0203 0.5968; neighbours 3 O at 1.22–1.28 Å
O ×4 at 0.4603 0.4051 0.7966; neighbours 1 N at 1.27 Å, 1 Li at 1.98 Å, 1 Gd at 2.44 Å
O ×4 at 0.1802 0.5157 0.6035; neighbours 1 N at 1.27 Å, 1 Li at 2.21 Å, 1 Gd at 2.55 Å
O ×4 at 0.2726 0.5981 0.5319; neighbours 1 N at 1.26 Å, 1 Gd at 2.44 Å
O ×4 at 0.4870 0.3046 0.7157; neighbours 1 N at 1.20 Å
O ×4 at 0.4958 0.2717 0.5443; neighbours 1 N at 1.21 Å, 1 Li at 2.40 Å
O ×4 at 0.1786 0.0611 0.6321; neighbours 1 N at 1.26 Å, 1 Gd at 2.48 Å
O ×4 at 0.1222 0.3507 0.5283; neighbours 1 N at 1.23 Å, 1 Li at 2.00 Å
O ×4 at 0.0434 0.3035 0.7876; neighbours 1 N at 1.22 Å
O ×4 at 0.0284 0.6302 0.0720; neighbours 1 N at 1.28 Å, 1 Li at 2.02 Å, 1 Gd at 2.50 Å
O ×4 at 0.1873 0.0360 0.8989; neighbours 1 N at 1.22 Å, 1 Li at 1.96 Å
O ×4 at 0.3387 0.0268 0.5347; neighbours 1 N at 1.30 Å, 1 Li at 2.04 Å, 1 Gd at 2.47 Å
O ×4 at 0.5354 0.0829 0.6138; neighbours 1 N at 1.25 Å, 1 Gd at 2.47 Å
O ×4 at 0.6625 0.2095 0.7951; neighbours 1 N at 1.28 Å, 1 Li at 2.01 Å, 1 Gd at 2.46 Å
O ×4 at 0.0977 0.6193 0.9139; neighbours 1 N at 1.22 Å, 1 Li at 2.07 Å
O ×4 at 0.4095 0.0655 0.8599; neighbours 1 N at 1.25 Å, 1 Gd at 2.51 Å
O ×4 at 0.3712 0.2571 0.9209; neighbours 1 N at 1.28 Å, 1 Li at 1.99 Å, 1 Gd at 2.44 Å
O ×4 at 0.1034 0.4099 0.7123; neighbours 1 N at 1.27 Å, 2 Li at 1.91–1.96 Å
O ×4 at 0.1113 0.7211 0.7968; neighbours 1 N at 1.26 Å, 2 Li at 1.92–2.26 Å
Volume 340.4 Å³ per formula unit, formation energy -2731 kJ/mol

### LiGdO2
Space group C2/c (No. 15), 16 atoms in the conventional cell
Cell: a = 6.334 Å, b = 6.336 Å, c = 6.209 Å, β = 120.13 °
Li ×4 at 0.5000 0.3472 0.7500; neighbours 2 O at 2.02 Å
Gd ×4 at 0.5000 0.8718 0.7500; neighbours 6 O at 2.26–2.34 Å
O ×8 at 0.7963 0.3605 0.3138; neighbours 1 Li at 2.02 Å, 3 Gd at 2.26–2.34 Å
Volume 53.9 Å³ per formula unit, formation energy -1197 kJ/mol